Relaxed crystal structures (computed, from a machine-learned potential, ±0.07 eV/atom)

### Sr2Co2O5
Space group P4/mmm (No. 123), 9 atoms in the conventional cell
Cell: a = 5.535 Å, c = 3.615 Å
Sr ×2 at 0.5000 0.0000 0.0000; neighbours 10 O at 2.67–2.77 Å
Co ×1 at 0.0000 0.0000 0.5000; neighbours 6 O at 1.81–2.10 Å
Co ×1 at 0.5000 0.5000 0.5000; neighbours 4 O at 1.82 Å
O ×4 at 0.7322 0.2678 0.5000; neighbours 2 Co at 1.82–2.10 Å, 4 Sr at 2.67 Å
O ×1 at 0.0000 0.0000 0.0000; neighbours 2 Co at 1.81 Å, 4 Sr at 2.77 Å
Volume 110.8 Å³ per formula unit, formation energy -2.095 eV/atom

### CoH12Br2O6
Space group C2/m (No. 12), 42 atoms in the conventional cell
Cell: a = 10.945 Å, b = 7.098 Å, c = 6.820 Å, β = 125.16 °
Co ×2 at 0.5000 0.5000 0.0000; neighbours 4 O at 2.07 Å, 2 Br at 2.59 Å
H ×4 at 0.7713 0.5000 0.8242; neighbours 1 O at 0.97 Å
H ×4 at 0.6908 0.5000 0.5477; neighbours 1 O at 0.97 Å
H ×8 at 0.6082 0.8036 0.2793; neighbours 1 O at 0.98 Å
H ×8 at 0.4538 0.7616 0.2317; neighbours 1 O at 0.97 Å
Br ×4 at 0.2827 0.0000 0.1777; neighbours 1 Co at 2.59 Å
O ×4 at 0.7885 0.5000 0.6992; neighbours 2 H at 0.97 Å
O ×8 at 0.5399 0.7008 0.2517; neighbours 2 H at 0.97 Å, 1 Co at 2.07 Å
Volume 216.6 Å³ per formula unit, formation energy -1.077 eV/atom

### ZnH14C2N12O12
Space group P-1 (No. 2), 41 atoms in the conventional cell
Cell: a = 7.088 Å, b = 7.156 Å, c = 8.378 Å, α = 94.19 °, β = 93.22 °, γ = 117.25 °
Zn ×1 at 0.5000 0.5000 0.0000; neighbours 4 N at 2.10–2.16 Å, 2 O at 2.15 Å
H ×2 at 0.6142 0.8935 0.1365; neighbours 1 N at 1.02 Å
H ×2 at 0.3712 0.7276 0.1718; neighbours 1 N at 1.02 Å
H ×2 at 0.6166 0.8451 0.4124; neighbours 1 N at 1.02 Å
H ×2 at 0.8264 0.5097 0.5106; neighbours 1 N at 1.01 Å
H ×2 at 0.8180 0.7463 0.5695; neighbours 1 N at 1.02 Å
H ×2 at 0.9342 0.7140 0.0297; neighbours 1 O at 0.97 Å
H ×2 at 0.8706 0.7892 0.8736; neighbours 1 O at 0.97 Å
C ×2 at 0.6737 0.5967 0.3474; neighbours 3 N at 1.32–1.36 Å
N ×2 at 0.5222 0.7453 0.1669; neighbours 2 H at 1.02 Å, 1 N at 1.40 Å, 1 Zn at 2.10 Å
N ×2 at 0.5992 0.7339 0.3219; neighbours 1 H at 1.02 Å, 1 C at 1.33 Å, 1 N at 1.40 Å
N ×2 at 0.7732 0.6150 0.4899; neighbours 2 H at 1.01 Å, 1 C at 1.32 Å
N ×2 at 0.6309 0.4477 0.2212; neighbours 1 N at 1.35 Å, 1 C at 1.36 Å, 1 Zn at 2.16 Å
N ×2 at 0.7122 0.3107 0.2286; neighbours 2 O at 1.23 Å, 1 N at 1.35 Å
N ×2 at 0.1783 0.9214 0.2869; neighbours 3 O at 1.24–1.26 Å
O ×2 at 0.6743 0.1909 0.1040; neighbours 1 N at 1.23 Å
O ×2 at 0.8141 0.3023 0.3495; neighbours 1 N at 1.23 Å
O ×2 at 0.8223 0.6759 0.9421; neighbours 2 H at 0.97 Å, 1 Zn at 2.15 Å
O ×2 at 0.1140 0.7468 0.2041; neighbours 1 N at 1.25 Å
O ×2 at 0.0702 0.0203 0.2770; neighbours 1 N at 1.26 Å
O ×2 at 0.3461 0.9958 0.3781; neighbours 1 N at 1.24 Å
Volume 374.9 Å³ per formula unit, formation energy -0.359 eV/atom

### UAuGa
Space group P6_3/mmc (No. 194), 6 atoms in the conventional cell
Cell: a = 4.721 Å, c = 6.058 Å
U ×2 at 0.0000 0.0000 0.5000; neighbours 8 U at 3.03–4.72 Å, 6 Au at 3.12 Å, 6 Ga at 3.12 Å
Ga ×2 at 0.3333 0.6667 0.7500; neighbours 5 Au at 2.73–3.03 Å, 6 U at 3.12 Å
Au ×2 at 0.6667 0.3333 0.7500; neighbours 5 Ga at 2.73–3.03 Å, 6 U at 3.12 Å
Volume 58.5 Å³ per formula unit, formation energy -0.428 eV/atom

### Rb2Bi2O5
Space group P4/mmm (No. 123), 9 atoms in the conventional cell
Cell: a = 4.294 Å, c = 8.676 Å
Rb ×1 at 0.0000 0.0000 0.0000; neighbours 8 O at 2.95 Å
Rb ×1 at 0.0000 0.0000 0.5000; neighbours 12 O at 3.04–3.16 Å
Bi ×2 at 0.5000 0.5000 0.2622; neighbours 5 O at 2.06–2.16 Å
O ×4 at 0.5000 0.0000 0.2327; neighbours 2 Bi at 2.16 Å, 4 Rb at 2.95–3.16 Å
O ×1 at 0.5000 0.5000 0.5000; neighbours 2 Bi at 2.06 Å, 4 Rb at 3.04 Å
Volume 160.0 Å³ per formula unit, formation energy -1.251 eV/atom

### MgH11C2NO10
Space group P2_1/c (No. 14), 100 atoms in the conventional cell
Cell: a = 5.768 Å, b = 6.990 Å, c = 23.052 Å, β = 100.78 °
Mg ×4 at 0.9085 0.8555 0.8721; neighbours 6 O at 2.03–2.07 Å
H ×4 at 0.3713 0.8547 0.8737; neighbours 1 O at 0.98 Å
H ×4 at 0.3413 0.8122 0.9384; neighbours 1 O at 0.97 Å
H ×4 at 0.7900 0.8411 0.9824; neighbours 1 O at 0.97 Å
H ×4 at 0.7576 0.0513 0.9588; neighbours 1 O at 0.97 Å
H ×4 at 0.8073 0.2192 0.8285; neighbours 1 O at 0.98 Å
H ×4 at 0.0183 0.2294 0.8833; neighbours 1 O at 0.96 Å
H ×4 at 0.0223 0.5055 0.9233; neighbours 1 O at 0.97 Å
H ×4 at 0.7492 0.5131 0.9015; neighbours 1 O at 0.97 Å
H ×4 at 0.0966 0.8031 0.7695; neighbours 1 O at 0.99 Å
H ×4 at 0.7330 0.6663 0.7161; neighbours 1 C at 1.09 Å
H ×4 at 0.7486 0.9190 0.7122; neighbours 1 C at 1.09 Å
C ×4 at 0.7480 0.7977 0.7421; neighbours 2 H at 1.09 Å, 1 O at 1.42 Å, 1 C at 1.52 Å
C ×4 at 0.5334 0.8148 0.7710; neighbours 2 O at 1.25 Å, 1 C at 1.52 Å
N ×4 at 0.4340 0.3395 0.9470; neighbours 3 O at 1.24–1.26 Å
O ×4 at 0.5697 0.8382 0.8263; neighbours 1 C at 1.26 Å, 1 Mg at 2.04 Å
O ×4 at 0.2629 0.8677 0.9015; neighbours 2 H at 0.97 Å, 1 Mg at 2.03 Å
O ×4 at 0.9528 0.7959 0.7869; neighbours 1 H at 0.99 Å, 1 C at 1.42 Å, 1 Mg at 2.07 Å
O ×4 at 0.8049 0.9242 0.9494; neighbours 2 H at 0.97 Å, 1 Mg at 2.04 Å
O ×4 at 0.9088 0.1451 0.8590; neighbours 2 H at 0.96 Å, 1 Mg at 2.05 Å
O ×4 at 0.8970 0.5760 0.8985; neighbours 2 H at 0.97 Å, 1 Mg at 2.05 Å
O ×4 at 0.2296 0.3132 0.9579; neighbours 1 N at 1.26 Å
O ×4 at 0.6101 0.2787 0.9824; neighbours 1 N at 1.25 Å
O ×4 at 0.4564 0.4261 0.9016; neighbours 1 N at 1.24 Å
O ×4 at 0.3340 0.8071 0.7387; neighbours 1 C at 1.25 Å
Volume 228.3 Å³ per formula unit, formation energy -1.105 eV/atom

### Pr3Co
Space group Pnma (No. 62), 16 atoms in the conventional cell
Cell: a = 7.038 Å, b = 9.779 Å, c = 6.396 Å
Pr ×4 at 0.4543 0.7500 0.1406; neighbours 3 Co at 2.70–3.90 Å, 12 Pr at 3.60–3.94 Å
Pr ×8 at 0.1710 0.0668 0.1725; neighbours 3 Co at 2.80–3.45 Å, 12 Pr at 3.52–5.00 Å
Co ×4 at 0.8843 0.2500 0.0568; neighbours 9 Pr at 2.70–3.90 Å
Volume 110.1 Å³ per formula unit, formation energy -0.087 eV/atom

### SiO2
Space group Cmcm (No. 63), 96 atoms in the conventional cell
Cell: a = 9.779 Å, b = 14.015 Å, c = 13.944 Å
Si ×16 at 0.1597 0.1080 0.4817; neighbours 4 O at 1.60 Å
Si ×16 at 0.6570 0.7632 0.6396; neighbours 4 O at 1.60 Å
O ×8 at 0.5000 0.6115 0.4546; neighbours 2 Si at 1.61 Å
O ×16 at 0.1882 0.1691 0.5774; neighbours 2 Si at 1.61 Å
O ×8 at 0.2067 0.0000 0.5000; neighbours 2 Si at 1.60 Å
O ×16 at 0.2460 0.1508 0.3939; neighbours 2 Si at 1.60 Å
O ×8 at 0.6865 0.7386 0.7500; neighbours 2 Si at 1.60 Å
O ×8 at 0.5000 0.7950 0.6256; neighbours 2 Si at 1.61 Å
Volume 59.7 Å³ per formula unit, formation energy -3.150 eV/atom